Crystal structures (computed, machine-learned potential, ±1.2 kcal/mol per atom)

RbPbF3
Space group P2_1/c (No. 14), 20 atoms in the conventional cell
Cell: a = 4.612 Å, b = 18.657 Å, c = 6.521 Å, β = 134.99 °
Rb ×4 at 0.0094 0.3242 0.2576; neighbours 9 F at 2.72–3.29 Å
Pb ×4 at 0.9945 0.9385 0.7446; neighbours 5 F at 2.18–2.37 Å
F ×4 at 0.0019 0.1786 0.2541; neighbours 1 Pb at 2.18 Å, 5 Rb at 2.72–3.29 Å
F ×4 at 0.5056 0.0884 0.7548; neighbours 2 Pb at 2.36 Å, 2 Rb at 2.82 Å
F ×4 at 0.5064 0.0885 0.2580; neighbours 2 Pb at 2.35 Å, 2 Rb at 2.82 Å
Volume 99.2 Å³ per formula unit, formation energy -296 kcal/mol

Cr3NiSb4
Space group P-3m1 (No. 164), 8 atoms in the conventional cell
Cell: a = 4.000 Å, c = 11.153 Å
Cr ×1 at 0.0000 0.0000 0.0000; neighbours 6 Sb at 2.73 Å, 2 Cr at 2.88 Å
Cr ×2 at 0.0000 0.0000 0.7418; neighbours 1 Ni at 2.70 Å, 6 Sb at 2.72–2.73 Å, 1 Cr at 2.88 Å
Ni ×1 at 0.0000 0.0000 0.5000; neighbours 6 Sb at 2.62 Å, 2 Cr at 2.70 Å
Sb ×2 at 0.3333 0.6667 0.3894; neighbours 3 Ni at 2.62 Å, 3 Cr at 2.73 Å
Sb ×2 at 0.3333 0.6667 0.8703; neighbours 6 Cr at 2.72 Å
Volume 154.6 Å³ per formula unit, formation energy -14 kcal/mol